# Li3VP2O8 polymorphs (calculated, ±2 kcal/mol)

A) P2_1/c, 148.5 Å³ per formula unit, relative energy 12.0 kcal/mol
   Li: 3 to 5 O at 1.84–2.32 Å
   V: 6 O at 1.92–2.17 Å
   P: 4 O at 1.50–1.56 Å
   O: 1 P at 1.50–1.56 Å, 1 to 3 Li at 1.84–2.32 Å, 0 to 1 V at 1.92–2.17 Å
B) P2_1/c, 133.2 Å³ per formula unit, relative energy 1.5 kcal/mol
   Li: 4 to 5 O at 1.93–2.27 Å
   V: 6 O at 1.96–2.09 Å
   P: 4 O at 1.50–1.56 Å
   O: 1 P at 1.50–1.56 Å, 1 to 3 Li at 1.93–2.27 Å, 0 to 1 V at 1.96–2.09 Å
C) C2/m, 132.7 Å³ per formula unit, relative energy 0.0 kcal/mol
   Li: 4 to 6 O at 1.88–2.21 Å
   V: 6 O at 1.96–2.05 Å
   P: 4 O at 1.49–1.56 Å
   O: 1 P at 1.49–1.56 Å, 0 to 1 V at 1.96–2.05 Å, 1 to 2 Li at 1.88–2.21 Å
D) P2_1/c, 133.2 Å³ per formula unit, relative energy 2.0 kcal/mol
   Li: 4 to 5 O at 1.93–2.26 Å
   V: 6 O at 1.98–2.10 Å
   P: 4 O at 1.50–1.55 Å
   O: 1 P at 1.50–1.55 Å, 0 to 1 V at 1.98–2.10 Å, 1 to 3 Li at 1.93–2.26 Å
E) P1, 147.1 Å³ per formula unit, relative energy 13.4 kcal/mol
   Li: 3 to 5 O at 1.88–2.43 Å
   V: 6 O at 1.94–2.17 Å
   P: 4 O at 1.50–1.57 Å
   O: 1 P at 1.50–1.57 Å, 0 to 4 Li at 1.88–2.43 Å, 0 to 1 V at 1.94–2.17 Å
F) P1, 140.8 Å³ per formula unit, relative energy 5.2 kcal/mol
   Li: 3 to 6 O at 1.93–2.32 Å
   V: 6 O at 1.92–2.12 Å
   P: 4 O at 1.50–1.56 Å
   O: 1 P at 1.50–1.56 Å, 0 to 3 Li at 1.93–2.32 Å, 0 to 1 V at 1.92–2.12 Å
G) C2/c, 136.0 Å³ per formula unit, relative energy 1.9 kcal/mol
   Li: 4 O at 1.98–2.16 Å
   V: 6 O at 1.91–2.14 Å
   P: 4 O at 1.53–1.55 Å
   O: 1 P at 1.53–1.55 Å, 0 to 3 Li at 1.98–2.16 Å, 0 to 1 V at 1.91–2.14 Å
H) Pca2_1, 132.7 Å³ per formula unit, relative energy 15.2 kcal/mol
   Li: 4 to 5 O at 1.90–2.36 Å
   V: 7 O at 2.02–2.19 Å
   P: 4 O at 1.52–1.56 Å
   O: 1 P at 1.52–1.56 Å, 1 to 3 Li at 1.90–2.36 Å, 0 to 1 V at 2.02–2.19 Å

---

# Li3VSiO5 polymorphs (±7 meV/atom)

1) Pna2_1, 102.2 Å³ per formula unit, energy above the lowest 0 meV/atom; a = 5.447 Å, b = 15.681 Å, c = 4.788 Å
   Li: 4 O at 1.88–2.07 Å
   V: 4 O at 1.87–1.96 Å
   Si: 4 O at 1.60–1.68 Å
   O: 0 to 2 V at 1.87–1.96 Å, 2 to 3 Li at 1.88–2.07 Å, 0 to 1 Si at 1.60–1.68 Å
2) P-1, 80.1 Å³ per formula unit, energy above the lowest 10 meV/atom; a = 4.980 Å, b = 5.703 Å, c = 6.146 Å, α = 75.6 °, β = 76.2 °, γ = 74.6 °
   Li: 6 O at 1.93–2.41 Å
   V: 6 O at 1.94–2.05 Å
   Si: 6 O at 1.74–1.89 Å
   O: 1 to 2 Si at 1.74–1.89 Å, 1 to 2 V at 1.94–2.05 Å, 3 to 4 Li at 1.93–2.41 Å